## Relaxed crystal structures (computed, from a machine-learned potential, ±5 kJ/mol per atom)

LiMgN
Space group Pnma (No. 62), 12 atoms in the conventional cell
Cell: a = 7.116 Å, b = 3.482 Å, c = 4.979 Å
Li ×4 at 0.5976 0.7500 0.5262; neighbours 4 N at 2.13–2.38 Å
Mg ×4 at 0.1435 0.7500 0.4805; neighbours 4 N at 2.09–2.15 Å
N ×4 at 0.6209 0.2500 0.7699; neighbours 4 Mg at 2.09–2.15 Å, 4 Li at 2.13–2.38 Å
Volume 30.8 Å³ per formula unit, formation energy -223 kJ/mol

Li2NiFe2O6
Space group Cmce (No. 64), 44 atoms in the conventional cell
Cell: a = 8.476 Å, b = 5.158 Å, c = 10.092 Å
Li ×8 at 0.7500 0.3832 0.2500; neighbours 4 O at 1.96–2.04 Å
Fe ×8 at 0.8345 0.5000 0.0000; neighbours 6 O at 1.84–2.14 Å
Ni ×4 at 0.0000 0.5000 0.5000; neighbours 6 O at 2.05 Å
O ×16 at 0.8164 0.3547 0.6087; neighbours 2 Fe at 1.84–2.14 Å, 2 Li at 1.96–2.04 Å, 1 Ni at 2.05 Å
O ×8 at 0.0000 0.6474 0.0953; neighbours 2 Fe at 1.86 Å, 1 Ni at 2.06 Å
Volume 110.3 Å³ per formula unit, formation energy -1645 kJ/mol

PdAlO3
Space group P-1 (No. 2), 20 atoms in the conventional cell
Cell: a = 5.276 Å, b = 6.328 Å, c = 6.604 Å, α = 85.30 °, β = 82.11 °, γ = 83.83 °
Al ×2 at 0.2882 0.2176 0.3996; neighbours 4 O at 1.74–1.80 Å
Al ×2 at 0.7903 0.3960 0.2298; neighbours 4 O at 1.74–1.78 Å
Pd ×2 at 0.2510 0.0905 0.9079; neighbours 6 O at 1.98–2.21 Å
Pd ×2 at 0.2453 0.7256 0.2690; neighbours 6 O at 2.00–2.26 Å
O ×2 at 0.3487 0.0279 0.2052; neighbours 1 Al at 1.80 Å, 3 Pd at 2.04–2.21 Å
O ×2 at 0.8622 0.2044 0.0420; neighbours 1 Al at 1.78 Å, 3 Pd at 2.01–2.20 Å
O ×2 at 0.0980 0.4331 0.2921; neighbours 2 Al at 1.76 Å, 1 Pd at 2.07 Å
O ×2 at 0.1084 0.1435 0.6373; neighbours 1 Al at 1.77 Å, 2 Pd at 2.00–2.02 Å
O ×2 at 0.5928 0.2797 0.4316; neighbours 2 Al at 1.74 Å, 1 Pd at 2.26 Å
O ×2 at 0.6075 0.6292 0.1421; neighbours 1 Al at 1.78 Å, 2 Pd at 1.98–2.03 Å
Volume 54.2 Å³ per formula unit, formation energy -855 kJ/mol

LiVP2O7
Space group P1 (No. 1), 22 atoms in the conventional cell
Cell: a = 6.156 Å, b = 6.266 Å, c = 7.719 Å, α = 102.36 °, β = 97.82 °, γ = 108.95 °
Li ×1 at 0.0240 0.6972 0.0589; neighbours 4 O at 1.95–2.10 Å
Li ×1 at 0.9756 0.1760 0.5303; neighbours 3 O at 1.93–2.24 Å
V ×1 at 0.6934 0.3844 0.2239; neighbours 6 O at 1.94–2.07 Å
V ×1 at 0.3067 0.6340 0.7684; neighbours 6 O at 1.94–2.05 Å
P ×1 at 0.5731 0.8348 0.2047; neighbours 4 O at 1.51–1.61 Å
P ×1 at 0.2500 0.4829 0.3182; neighbours 4 O at 1.51–1.60 Å
P ×1 at 0.7485 0.5295 0.6710; neighbours 4 O at 1.50–1.60 Å
P ×1 at 0.4295 0.1766 0.7869; neighbours 4 O at 1.50–1.62 Å
O ×1 at 0.3786 0.7882 0.0426; neighbours 1 P at 1.51 Å, 1 V at 2.05 Å, 1 Li at 2.10 Å
O ×1 at 0.7349 0.7000 0.1692; neighbours 1 P at 1.52 Å, 1 V at 2.05 Å, 1 Li at 2.08 Å
O ×1 at 0.0272 0.4740 0.2000; neighbours 1 P at 1.52 Å, 1 Li at 1.95 Å, 1 V at 1.99 Å
O ×1 at 0.3558 0.3149 0.2268; neighbours 1 P at 1.51 Å, 1 V at 1.98 Å
O ×1 at 0.4374 0.7433 0.3543; neighbours 2 P at 1.60 Å
O ×1 at 0.7166 0.0920 0.2977; neighbours 1 P at 1.52 Å, 1 V at 2.07 Å, 1 Li at 2.08 Å
O ×1 at 0.7794 0.5503 0.4853; neighbours 1 P at 1.50 Å, 1 V at 1.97 Å
O ×1 at 0.2076 0.4501 0.5005; neighbours 1 P at 1.51 Å, 1 Li at 1.93 Å, 1 V at 2.04 Å
O ×1 at 0.3063 0.9161 0.7028; neighbours 1 P at 1.51 Å, 1 V at 1.94 Å
O ×1 at 0.5865 0.2621 0.6452; neighbours 2 P at 1.60–1.62 Å
O ×1 at 0.6347 0.6870 0.7660; neighbours 1 P at 1.51 Å, 1 V at 1.94 Å
O ×1 at 0.9787 0.5675 0.7968; neighbours 1 P at 1.52 Å, 1 Li at 1.96 Å, 1 V at 1.98 Å
O ×1 at 0.2541 0.3006 0.7866; neighbours 1 P at 1.52 Å, 1 V at 2.05 Å, 1 Li at 2.24 Å
O ×1 at 0.6012 0.2383 0.9639; neighbours 1 P at 1.50 Å, 1 V at 1.94 Å
Volume 134.1 Å³ per formula unit, formation energy -2740 kJ/mol

---

## Solid-state reactions, energies at 0 K

2 Mg3N2 + 3 ZrCl4 → 6 MgCl2 + Zr3N4   -277 ± 20 kcal/mol
Ag3N + LuI3 → 3 AgI + LuN   -80 ± 6 kcal/mol
3 BeCl2 + Nd2O3 → 3 BeO + 2 NdCl3   -143 ± 5 kcal/mol